## Relaxed crystal structures (calculated, ±0.05 eV/atom)

Mg32Ag13Al36
Space group Im-3 (No. 204), 162 atoms in the conventional cell
Cell: a = 14.423 Å
Mg ×16 at 0.1879 0.1879 0.1879; neighbours 9 Al at 3.03–3.14 Å, 4 Mg at 3.10–3.38 Å, 3 Ag at 3.28 Å
Mg ×12 at 0.5000 0.4030 0.0000; neighbours 4 Mg at 2.80–3.19 Å, 2 Ag at 2.88 Å, 4 Al at 3.02 Å
Mg ×12 at 0.5000 0.1987 0.0000; neighbours 5 Mg at 2.95–3.19 Å, 8 Al at 3.11–3.15 Å, 2 Ag at 3.22 Å
Mg ×24 at 0.1149 0.0000 0.3069; neighbours 3 Ag at 3.02–3.47 Å, 4 Mg at 3.04–3.38 Å, 7 Al at 3.06–3.18 Å
Al ×48 at 0.0958 0.3387 0.3107; neighbours 2 Ag at 2.66–2.73 Å, 3 Al at 2.71–2.76 Å, 7 Mg at 3.02–3.18 Å
Al ×24 at 0.6580 0.5000 0.4015; neighbours 2 Ag at 2.53–2.69 Å, 5 Al at 2.82–2.84 Å, 5 Mg at 3.03–3.07 Å
Ag ×24 at 0.3160 0.0000 0.1753; neighbours 5 Al at 2.53–2.73 Å, 7 Mg at 2.88–3.47 Å
Ag ×2 at 0.0000 0.0000 0.0000; neighbours 12 Al at 2.69 Å
Volume 1500.1 Å³ per formula unit, formation energy -0.063 eV/atom

LiMn2B2O6
Space group P1 (No. 1), 44 atoms in the conventional cell
Cell: a = 5.187 Å, b = 5.696 Å, c = 17.347 Å, α = 90.04 °, β = 98.21 °, γ = 113.54 °
Li ×1 at 0.1833 0.8983 0.2314; neighbours 4 O at 1.84–2.05 Å
Li ×1 at 0.0906 0.8608 0.5123; neighbours 4 O at 1.89–2.06 Å
Li ×1 at 0.5827 0.3481 0.0140; neighbours 4 O at 1.88–1.97 Å
Li ×1 at 0.8328 0.1127 0.7651; neighbours 4 O at 1.88–1.97 Å
Mn ×1 at 0.6129 0.8728 0.1411; neighbours 5 O at 2.03–2.17 Å
Mn ×1 at 0.6310 0.8619 0.5994; neighbours 5 O at 1.89–2.05 Å
Mn ×1 at 0.1355 0.3363 0.1020; neighbours 5 O at 1.90–1.99 Å
Mn ×1 at 0.8848 0.5933 0.3392; neighbours 5 O at 1.89–2.11 Å
Mn ×1 at 0.1190 0.4162 0.6535; neighbours 5 O at 2.04–2.24 Å
Mn ×1 at 0.8638 0.6559 0.9035; neighbours 5 O at 2.07–2.21 Å
Mn ×1 at 0.3768 0.1633 0.3995; neighbours 5 O at 2.02–2.22 Å
Mn ×1 at 0.3765 0.1013 0.8508; neighbours 5 O at 1.88–2.06 Å
B ×1 at 0.4920 0.6997 0.4339; neighbours 3 O at 1.37–1.39 Å
B ×1 at 0.2210 0.9430 0.6857; neighbours 3 O at 1.36–1.40 Å
B ×1 at 0.0178 0.7986 0.0707; neighbours 3 O at 1.34–1.42 Å
B ×1 at 0.7301 0.4175 0.1768; neighbours 3 O at 1.36–1.40 Å
B ×1 at 0.2658 0.5650 0.8229; neighbours 3 O at 1.34–1.40 Å
B ×1 at 0.9704 0.1792 0.9345; neighbours 3 O at 1.36–1.40 Å
B ×1 at 0.7822 0.0645 0.3082; neighbours 3 O at 1.34–1.41 Å
B ×1 at 0.5188 0.3198 0.5696; neighbours 3 O at 1.34–1.40 Å
O ×1 at 0.5700 0.9879 0.2477; neighbours 1 B at 1.34 Å, 1 Li at 1.84 Å, 1 Mn at 2.03 Å
O ×1 at 0.2088 0.6839 0.0815; neighbours 1 B at 1.38 Å, 2 Mn at 1.90–2.05 Å
O ×1 at 0.9890 0.9601 0.3195; neighbours 1 B at 1.41 Å, 2 Mn at 1.98–2.16 Å, 1 Li at 2.05 Å
O ×1 at 0.0582 0.9894 0.1292; neighbours 1 B at 1.42 Å, 2 Mn at 1.93–2.17 Å, 1 Li at 1.94 Å
O ×1 at 0.6988 0.7927 0.4978; neighbours 1 B at 1.37 Å, 1 Li at 1.89 Å, 1 Mn at 1.92 Å
O ×1 at 0.7887 0.7179 0.0154; neighbours 1 B at 1.34 Å, 1 Li at 1.94 Å, 1 Mn at 2.09 Å
O ×1 at 0.5349 0.5566 0.3761; neighbours 1 B at 1.39 Å, 2 Mn at 1.94–2.12 Å
O ×1 at 0.2427 0.8082 0.6214; neighbours 1 B at 1.40 Å, 2 Mn at 2.01–2.16 Å, 1 Li at 2.01 Å
O ×1 at 0.5011 0.4807 0.1693; neighbours 1 B at 1.36 Å, 2 Mn at 1.94–2.15 Å
O ×1 at 0.2535 0.7553 0.4235; neighbours 1 B at 1.38 Å, 1 Li at 2.06 Å, 2 Mn at 2.11–2.21 Å
O ×1 at 0.2864 0.7592 0.8764; neighbours 1 B at 1.40 Å, 2 Mn at 1.88–2.15 Å
O ×1 at 0.9549 0.5282 0.2356; neighbours 1 B at 1.37 Å, 1 Mn at 1.95 Å, 1 Li at 1.97 Å
O ×1 at 0.0508 0.4746 0.7634; neighbours 1 B at 1.34 Å, 1 Li at 1.92 Å, 1 Mn at 2.04 Å
O ×1 at 0.7477 0.2699 0.1147; neighbours 1 B at 1.40 Å, 2 Mn at 1.94–2.15 Å, 1 Li at 1.97 Å
O ×1 at 0.7211 0.2186 0.5894; neighbours 1 B at 1.39 Å, 2 Mn at 1.91–2.06 Å
O ×1 at 0.4635 0.4572 0.8400; neighbours 1 B at 1.39 Å, 2 Mn at 1.91–2.07 Å
O ×1 at 0.7972 0.2487 0.3640; neighbours 1 B at 1.40 Å, 2 Mn at 1.89–2.22 Å
O ×1 at 0.5288 0.5138 0.6213; neighbours 1 B at 1.40 Å, 2 Mn at 1.89–2.13 Å
O ×1 at 0.1849 0.2441 0.9958; neighbours 1 B at 1.36 Å, 1 Li at 1.88 Å, 1 Mn at 1.99 Å
O ×1 at 0.3099 0.2225 0.5087; neighbours 1 B at 1.34 Å, 1 Li at 1.92 Å, 1 Mn at 2.02 Å
O ×1 at 0.9835 0.0423 0.8693; neighbours 1 B at 1.40 Å, 1 Li at 1.97 Å, 2 Mn at 2.00–2.14 Å
O ×1 at 0.9897 0.0052 0.6820; neighbours 1 B at 1.37 Å, 1 Li at 1.96 Å, 2 Mn at 2.05–2.24 Å
O ×1 at 0.7450 0.2511 0.9308; neighbours 1 B at 1.38 Å, 1 Li at 1.95 Å, 2 Mn at 2.06–2.21 Å
O ×1 at 0.4367 0.0210 0.7475; neighbours 1 B at 1.36 Å, 1 Li at 1.88 Å, 1 Mn at 1.95 Å
Volume 116.0 Å³ per formula unit, formation energy -2.373 eV/atom